## Lowest-energy products of mixtures of solids, 0 K (computed, from a machine-learned potential)

GeI4 + ThI4: no products of lower energy found

SnSe2 + ZnSe: no products of lower energy found


YBr3 + MgBr2: no products of lower energy found
GdCl3 + TcCl4: no products of lower energy found


MnCl2 + Tl: no products of lower energy found
Ce2S3 + Mo: no products of lower energy found
CeI3 + PtI4: no products of lower energy found


ThF4 + Xe: no products of lower energy found
4 TlCl + Zr -> 4 Tl + ZrCl4   -43 ± 4 kcal/mol
RuF4 + 2 Eu -> Ru + 2 EuF2   -386 ± 3 kcal/mol
3 AgBr + Ga -> 3 Ag + GaBr3   -22 ± 3 kcal/mol
Bi2Te3 + EuTe: no products of lower energy found
WF6 + InF3: no products of lower energy found
2 YbBr3 + 2 Eu -> Yb + 2 EuBr2 + YbBr2   -130 ± 5 kcal/mol
WCl4 + Tc: no products of lower energy found